Relaxed crystal structure (calculated, ±0.03 eV per atom)

### SrBi2Ta2O9
Space group Cmc2_1 (No. 36), 56 atoms in the conventional cell
Cell: a = 24.850 Å, b = 5.531 Å, c = 5.536 Å
Sr ×4 at 0.5000 0.2514 0.0129; neighbours 12 O at 2.52–3.01 Å
Ta ×8 at 0.0839 0.2514 0.0169; neighbours 6 O at 1.88–2.10 Å
Bi ×8 at 0.1998 0.7199 0.9307; neighbours 6 O at 2.15–2.64 Å
O ×8 at 0.0839 0.9814 0.7961; neighbours 2 Ta at 1.93–2.01 Å, 2 Sr at 2.72–3.00 Å
O ×8 at 0.0682 0.4878 0.7674; neighbours 2 Ta at 1.94–2.04 Å, 2 Sr at 2.57–2.62 Å
O ×8 at 0.2500 0.4805 0.7253; neighbours 4 Bi at 2.15–2.64 Å
O ×4 at 0.0000 0.7926 0.5340; neighbours 2 Ta at 2.10 Å, 4 Sr at 2.52–3.01 Å
O ×8 at 0.1582 0.6888 0.5387; neighbours 1 Ta at 1.88 Å, 2 Bi at 2.41–2.56 Å
Volume 190.2 Å³ per formula unit, formation energy -35.93 eV per formula unit

Relaxed crystal structures

### Sr2TbBiO6
Space group Pn-3 (No. 201), 40 atoms in the conventional cell, origin choice 2
Cell: a = 8.420 Å
Sr ×2 at 0.2500 0.2500 0.2500; neighbours 12 O at 2.97 Å
Sr ×6 at 0.7500 0.7500 0.2500; neighbours 8 O at 2.52–3.06 Å
Tb ×4 at 0.0000 0.0000 0.0000; neighbours 6 O at 2.23 Å
Bi ×4 at 0.5000 0.5000 0.5000; neighbours 6 O at 2.08 Å
O ×24 at 0.9652 0.0421 0.2595; neighbours 1 Bi at 2.08 Å, 1 Tb at 2.23 Å, 3 Sr at 2.52–3.06 Å
Volume 149.3 Å³ per formula unit, formation energy -26.67 eV per formula unit

### Sr2TbBiO6
Space group Fm-3m (No. 225), 40 atoms in the conventional cell
Cell: a = 8.482 Å
Sr ×8 at 0.2500 0.7500 0.7500; neighbours 12 O at 3.00 Å
Tb ×4 at 0.5000 0.5000 0.5000; neighbours 6 O at 2.19 Å
Bi ×4 at 0.5000 0.5000 0.0000; neighbours 6 O at 2.05 Å
O ×24 at 0.2417 0.0000 0.0000; neighbours 1 Bi at 2.05 Å, 1 Tb at 2.19 Å, 4 Sr at 3.00 Å
Volume 152.6 Å³ per formula unit, formation energy -26.00 eV per formula unit

### Sr3BiV3O12
Space group P-1 (No. 2), 38 atoms in the conventional cell
Cell: a = 7.469 Å, b = 9.294 Å, c = 9.734 Å, α = 110.18 °, β = 102.67 °, γ = 110.01 °
Sr ×2 at 0.4064 0.8032 0.0029; neighbours 10 O at 2.48–3.19 Å
Sr ×2 at 0.7399 0.1177 0.6707; neighbours 10 O at 2.40–3.20 Å
Sr ×2 at 0.0754 0.4609 0.3266; neighbours 10 O at 2.44–3.24 Å
V ×2 at 0.4964 0.2770 0.3344; neighbours 4 O at 1.68–1.82 Å
V ×2 at 0.8116 0.5962 0.0146; neighbours 4 O at 1.69–1.82 Å
V ×2 at 0.1340 0.9128 0.6512; neighbours 4 O at 1.68–1.82 Å
Bi ×2 at 0.3822 0.3129 0.6698; neighbours 6 O at 2.15–2.83 Å
O ×2 at 0.5106 0.2251 0.4987; neighbours 1 V at 1.82 Å, 1 Bi at 2.16 Å, 3 Sr at 2.70–3.01 Å
O ×2 at 0.8482 0.5234 0.1496; neighbours 1 V at 1.69 Å, 3 Sr at 2.50–3.20 Å
O ×2 at 0.1719 0.8593 0.7998; neighbours 1 V at 1.68 Å, 3 Sr at 2.55–3.14 Å
O ×2 at 0.4145 0.0914 0.1685; neighbours 1 V at 1.70 Å, 3 Sr at 2.58–2.99 Å
O ×2 at 0.6951 0.4065 0.8236; neighbours 1 V at 1.82 Å, 1 Bi at 2.15 Å, 3 Sr at 2.74–3.01 Å
O ×2 at 0.0770 0.7457 0.4791; neighbours 1 V at 1.68 Å, 3 Sr at 2.54–3.24 Å
O ×2 at 0.7364 0.4155 0.3707; neighbours 1 V at 1.68 Å, 3 Sr at 2.58–3.19 Å
O ×2 at 0.0452 0.7343 0.0367; neighbours 1 V at 1.69 Å, 3 Sr at 2.52–3.11 Å
O ×2 at 0.3753 0.0825 0.6812; neighbours 1 V at 1.82 Å, 1 Bi at 2.17 Å, 3 Sr at 2.66–3.02 Å
O ×2 at 0.6539 0.6867 0.0489; neighbours 1 V at 1.69 Å, 1 Sr at 2.48 Å, 1 Bi at 2.81 Å
O ×2 at 0.9319 0.9577 0.6223; neighbours 1 V at 1.69 Å, 1 Sr at 2.40 Å, 1 Bi at 2.83 Å
O ×2 at 0.3566 0.3841 0.3205; neighbours 1 V at 1.69 Å, 1 Sr at 2.44 Å, 1 Bi at 2.78 Å
Volume 275.3 Å³ per formula unit, formation energy -50.71 eV per formula unit